# Mixtures of solids and their lowest-energy products at 0 K (computed)

Tl2O + Ba → 2 Tl + BaO   −93 ± 1.8 kcal/mol
MnS + Cd: no products of lower energy found
RhF3 + CeF3: no products of lower energy found
3 PF5 + 5 Cr → 3 P + 5 CrF3   −209 ± 10 kcal/mol
RuBr3 + Pr → Ru + PrBr3   −170 ± 2 kcal/mol
P3N5 + YN: no products of lower energy found
3 SnI4 + 4 Pr → 3 Sn + 4 PrI3   −422 ± 9 kcal/mol
WBr4 + AcBr3: no products of lower energy found
TmBr3 + Bi: no products of lower energy found
HgSe + Ag2Se: no products of lower energy found


Er2Te3 + PuTe2: no products of lower energy found

Bi2S3 + Ce2S3: no products of lower energy found

K2O + Pd: no products of lower energy found

2 BBr3 + 3 Pb ⟶ 2 B + 3 PbBr2
Formation energies (kcal/mol): BBr3 -55.8; Pb 0.0; B 0.0; PbBr2 -63.3.
ΔE = 2×(0.0) + 3×(-63.3) − 2×(-55.8) − 3×(0.0) ≈ -78 ± 5 kcal/mol


TlCl3 + La -> Tl + LaCl3   -762 ± 10 kJ/mol
2 AuCl3 + 3 Fe -> 2 Au + 3 FeCl2   -795 ± 20 kJ/mol